## Relaxed crystal structures (computed, ±1.2 kcal/mol per atom)

### Ca2Au3In4
Space group Pnma (No. 62), 36 atoms in the conventional cell
Cell: a = 14.618 Å, b = 4.399 Å, c = 12.590 Å
Ca ×4; neighbours 5 Au at 2.98–3.19 Å, 8 In at 3.30–3.36 Å, 4 Ca at 4.19–4.40 Å
Ca ×4; neighbours 6 Au at 3.21–3.28 Å, 10 In at 3.57–3.79 Å, 4 Ca at 4.19–4.40 Å
In ×4; neighbours 4 Au at 2.71–2.90 Å, 3 In at 3.04–3.15 Å, 5 Ca at 3.35–3.79 Å
In ×4; neighbours 4 Au at 2.72–2.86 Å, 4 In at 3.04–3.08 Å, 4 Ca at 3.30–3.75 Å
In ×4; neighbours 4 Au at 2.72–2.88 Å, 3 In at 3.10–3.15 Å, 5 Ca at 3.36–3.77 Å
In ×4; neighbours 4 Au at 2.77–2.90 Å, 4 In at 3.08–3.20 Å, 4 Ca at 3.30–3.57 Å
Au ×4; neighbours 5 In at 2.72–2.86 Å, 4 Ca at 3.14–3.21 Å
Au ×4; neighbours 5 In at 2.71–2.90 Å, 4 Ca at 3.19–3.28 Å
Au ×4; neighbours 6 In at 2.72–2.90 Å, 3 Ca at 2.98–3.28 Å
Volume 202.4 Å³ per formula unit, formation energy −115 kcal/mol

---

### Si3Te2O12
Space group Ia-3d (No. 230), 136 atoms in the conventional cell
Cell: a = 11.639 Å
Si ×24; neighbours 4 O at 1.63 Å
Te ×16; neighbours 6 O at 1.89 Å
O ×96; neighbours 1 Si at 1.63 Å, 1 Te at 1.89 Å
Volume 197.1 Å³ per formula unit, formation energy −799 kcal/mol

---

### Tl4P4N4O9
Space group P1 (No. 1), 42 atoms in the conventional cell
Cell: a = 8.291 Å, b = 9.440 Å, c = 9.514 Å, α = 94.37 °, β = 103.21 °, γ = 109.40 °
Tl ×1; neighbours 5 O at 2.56–2.96 Å
Tl ×1; neighbours 5 O at 2.14–2.26 Å
Tl ×1; neighbours 6 O at 2.04–2.51 Å
Tl ×1; neighbours 3 O at 2.59–2.90 Å
Tl ×1; neighbours 4 O at 2.60–3.06 Å
Tl ×1; neighbours 6 O at 2.09–3.06 Å, 1 N at 2.16 Å
Tl ×1; neighbours 1 N at 2.13 Å, 5 O at 2.22–2.81 Å
Tl ×1; neighbours 3 O at 2.53–2.76 Å, 1 N at 3.00 Å
P ×1; neighbours 2 O at 1.50–1.52 Å, 2 N at 1.63–1.68 Å
P ×1; neighbours 2 O at 1.50–1.54 Å, 2 N at 1.63–1.68 Å
P ×1; neighbours 2 O at 1.55 Å, 2 N at 1.58–1.67 Å
P ×1; neighbours 2 O at 1.55 Å, 2 N at 1.57–1.69 Å
P ×1; neighbours 2 O at 1.52 Å, 2 N at 1.58–1.72 Å
P ×1; neighbours 2 O at 1.49–1.55 Å, 2 N at 1.60–1.73 Å
P ×1; neighbours 2 O at 1.49–1.51 Å, 2 N at 1.65 Å
P ×1; neighbours 2 O at 1.49 Å, 2 N at 1.65 Å
N ×1; neighbours 2 P at 1.63–1.67 Å, 1 Tl at 2.16 Å
N ×1; neighbours 2 P at 1.63–1.69 Å, 1 Tl at 2.13 Å
N ×1; neighbours 2 P at 1.58 Å, 1 Tl at 3.00 Å
N ×1; neighbours 2 P at 1.57–1.60 Å
N ×1; neighbours 1 N at 1.62 Å, 2 P at 1.66–1.72 Å
N ×1; neighbours 1 N at 1.61 Å, 2 P at 1.65–1.73 Å
N ×1; neighbours 1 N at 1.62 Å, 2 P at 1.65–1.68 Å
N ×1; neighbours 1 N at 1.61 Å, 2 P at 1.65–1.68 Å
O ×1; neighbours 1 P at 1.50 Å, 2 Tl at 2.36–2.96 Å
O ×1; neighbours 1 P at 1.50 Å, 3 Tl at 2.36–3.06 Å
O ×1; neighbours 1 P at 1.49 Å, 2 Tl at 2.53–2.60 Å
O ×1; neighbours 1 P at 1.49 Å, 1 Tl at 2.22 Å
O ×1; neighbours 1 P at 1.51 Å, 2 Tl at 2.34–2.81 Å
O ×1; neighbours 1 P at 1.50 Å, 2 Tl at 2.30–2.74 Å
O ×1; neighbours 1 P at 1.52 Å, 2 Tl at 2.51–2.59 Å
O ×1; neighbours 1 P at 1.55 Å, 2 Tl at 2.28–2.60 Å
O ×1; neighbours 1 P at 1.56 Å, 2 Tl at 2.34–2.53 Å
O ×1; neighbours 1 P at 1.55 Å, 3 Tl at 2.44–2.81 Å
O ×1; neighbours 1 P at 1.53 Å, 1 Tl at 2.14 Å
O ×1; neighbours 1 P at 1.49 Å, 1 Tl at 2.56 Å
O ×1; neighbours 1 P at 1.52 Å, 2 Tl at 2.18–2.68 Å
O ×1; neighbours 1 P at 1.54 Å, 1 Tl at 2.14 Å
O ×1; neighbours 4 Tl at 2.04–2.90 Å
O ×1; neighbours 3 Tl at 2.11–2.26 Å
O ×1; neighbours 1 P at 1.55 Å, 2 Tl at 2.22–2.76 Å
O ×1; neighbours 1 P at 1.55 Å, 2 Tl at 2.22–2.65 Å
Volume 337.2 Å³ per formula unit, formation energy −536 kcal/mol